Crystal structures (calculated, machine-learned potential, ±0.05 eV per atom)

Ti13Pt42
Space group P1 (No. 1), 55 atoms in the conventional cell
Cell: a = 9.453 Å, b = 9.542 Å, c = 9.827 Å, α = 102.26 °, β = 94.05 °, γ = 100.34 °
Ti ×1 at 0.7243 0.4108 0.1785
Ti ×1 at 0.7992 0.7606 0.2977
Ti ×1 at 0.7858 0.6106 0.6467
Ti ×1 at 0.6294 0.8687 0.6001
Ti ×1 at 0.4561 0.7113 0.3296
Ti ×1 at 0.2684 0.7190 0.7934
Ti ×1 at 0.0087 0.3212 0.2854
Ti ×1 at 0.2958 0.3384 0.6458
Ti ×1 at 0.5943 0.3082 0.8266
Ti ×1 at 0.6039 0.8031 0.8728
Ti ×1 at 0.3489 0.4200 0.3745
Ti ×1 at 0.2720 0.1556 0.1201
Ti ×1 at 0.4442 0.0784 0.5205
Pt ×1 at 0.5029 0.2163 0.3060
Pt ×1 at 0.3227 0.8051 0.5378
Pt ×1 at 0.4463 0.0002 0.7667
Pt ×1 at 0.3580 0.9270 0.2760
Pt ×1 at 0.8860 0.3511 0.9941
Pt ×1 at 0.1965 0.0536 0.6222
Pt ×1 at 0.2225 0.1617 0.3812
Pt ×1 at 0.6287 0.5589 0.4031
Pt ×1 at 0.4102 0.9055 0.0100
Pt ×1 at 0.5214 0.1883 0.0263
Pt ×1 at 0.1697 0.9699 0.8732
Pt ×1 at 0.3047 0.2471 0.8722
Pt ×1 at 0.9928 0.1153 0.0528
Pt ×1 at 0.0003 0.1643 0.7958
Pt ×1 at 0.0204 0.2450 0.5496
Pt ×1 at 0.7872 0.3209 0.4351
Pt ×1 at 0.9188 0.5746 0.3987
Pt ×1 at 0.9670 0.6272 0.1374
Pt ×1 at 0.8590 0.4100 0.7349
Pt ×1 at 0.4635 0.4583 0.1368
Pt ×1 at 0.7274 0.5634 0.9484
Pt ×1 at 0.1677 0.3798 0.0877
Pt ×1 at 0.4399 0.5312 0.8735
Pt ×1 at 0.1876 0.5912 0.3129
Pt ×1 at 0.1435 0.4556 0.8292
Pt ×1 at 0.1624 0.5167 0.5569
Pt ×1 at 0.0513 0.7661 0.6303
Pt ×1 at 0.0864 0.8467 0.3793
Pt ×1 at 0.1176 0.8964 0.1160
Pt ×1 at 0.8584 0.8758 0.7826
Pt ×1 at 0.8276 0.8607 0.0542
Pt ×1 at 0.7423 0.1391 0.1699
Pt ×1 at 0.2698 0.6621 0.0737
Pt ×1 at 0.5743 0.7358 0.1128
Pt ×1 at 0.0042 0.6854 0.8762
Pt ×1 at 0.9395 0.0420 0.3037
Pt ×1 at 0.5553 0.3650 0.5832
Pt ×1 at 0.8863 0.9567 0.5391
Pt ×1 at 0.7228 0.0882 0.8716
Pt ×1 at 0.6430 0.9632 0.3556
Pt ×1 at 0.7110 0.1501 0.6116
Pt ×1 at 0.4720 0.6223 0.6296
Volume 846.7 Å³ per formula unit, formation energy −29.92 eV per formula unit

LiNdSn
Space group P6_3mc (No. 186), 24 atoms in the conventional cell
Cell: a = 9.391 Å, c = 7.635 Å
Li ×6 at 0.3334 0.1667 0.7880
Li ×2 at 0.6667 0.3333 0.1785
Nd ×6 at 0.0225 0.5112 0.9953
Nd ×2 at 0.0000 0.0000 0.9978
Sn ×6 at 0.3335 0.1668 0.2272
Sn ×2 at 0.6667 0.3333 0.7638
Volume 72.9 Å³ per formula unit, formation energy −2.30 eV per formula unit
Same arrangement of atoms: LiPrSn, LiCeSn